Relaxed crystal structures (calculated, ±0.05 eV/atom)

### Cu3Sb
Space group Amm2 (No. 38), 8 atoms in the conventional cell
Cell: a = 5.193 Å, b = 3.044 Å, c = 7.988 Å
Cu ×2; neighbours 8 Cu at 2.59–3.04 Å, 2 Sb at 2.60 Å
Cu ×4; neighbours 7 Cu at 2.46–3.04 Å, 3 Sb at 2.61–2.71 Å
Sb ×2; neighbours 8 Cu at 2.60–2.71 Å, 2 Sb at 3.04 Å
Volume 63.1 Å³ per formula unit, formation energy 0.136 eV/atom

### Sr2Cu2YMoO7
Space group Cm (No. 8), 52 atoms in the conventional cell
Cell: a = 7.598 Å, b = 23.093 Å, c = 5.423 Å, β = 134.04 °
Sr ×4; neighbours 9 O at 2.49–3.14 Å
Sr ×4; neighbours 9 O at 2.59–3.01 Å
Y ×4; neighbours 8 O at 2.35–2.47 Å
Cu ×4; neighbours 5 O at 1.90–2.47 Å
Cu ×4; neighbours 4 O at 1.89–1.96 Å
Mo ×2; neighbours 4 O at 1.90–2.11 Å, 1 Mo at 2.43 Å
Mo ×2; neighbours 4 O at 1.89–2.12 Å, 1 Mo at 2.43 Å
O ×2; neighbours 2 Mo at 1.95–2.12 Å, 2 Sr at 2.49 Å
O ×2; neighbours 2 Mo at 1.89–2.11 Å, 2 Sr at 2.71 Å
O ×4; neighbours 2 Cu at 1.96 Å, 2 Y at 2.35–2.37 Å, 2 Sr at 2.64–2.71 Å
O ×4; neighbours 2 Cu at 1.91 Å, 2 Y at 2.44–2.47 Å, 2 Sr at 2.62–2.65 Å
O ×4; neighbours 2 Cu at 1.94 Å, 2 Y at 2.42–2.44 Å, 2 Sr at 2.68–2.71 Å
O ×4; neighbours 2 Cu at 1.89 Å, 2 Y at 2.39 Å, 2 Sr at 2.80–2.86 Å
O ×4; neighbours 1 Mo at 1.90 Å, 4 Sr at 2.55–3.14 Å
O ×4; neighbours 1 Mo at 1.91 Å, 1 Cu at 2.47 Å, 4 Sr at 2.60–3.01 Å
Volume 171.0 Å³ per formula unit, formation energy -2.303 eV/atom

### In3Te3I
Space group Pnma (No. 62), 28 atoms in the conventional cell
Cell: a = 11.610 Å, b = 4.281 Å, c = 19.811 Å
In ×4; neighbours 1 In at 2.77 Å, 3 Te at 2.81–2.85 Å
In ×4; neighbours 1 I at 2.71 Å, 3 Te at 2.79 Å
In ×4; neighbours 1 In at 2.77 Å, 3 Te at 2.83 Å
Te ×4; neighbours 3 In at 2.80–2.84 Å
Te ×4; neighbours 3 In at 2.79–2.85 Å
Te ×4; neighbours 3 In at 2.81–2.83 Å
I ×4; neighbours 1 In at 2.71 Å
Volume 246.2 Å³ per formula unit, formation energy -0.468 eV/atom

### Li5Co2MnO8
Space group P1 (No. 1), 16 atoms in the conventional cell
Cell: a = 4.835 Å, b = 5.631 Å, c = 5.696 Å, α = 119.59 °, β = 106.72 °, γ = 90.10 °
Li ×1; neighbours 6 O at 2.01–2.07 Å
Li ×1; neighbours 6 O at 2.05–2.15 Å
Li ×1; neighbours 6 O at 1.97–2.10 Å
Li ×1; neighbours 6 O at 2.05–2.21 Å
Li ×1; neighbours 6 O at 1.99–2.06 Å
Mn ×1; neighbours 6 O at 1.88–1.91 Å
Co ×1; neighbours 6 O at 1.86–1.96 Å
Co ×1; neighbours 6 O at 1.80–1.96 Å
O ×1; neighbours 1 Mn at 1.90 Å, 2 Co at 1.96 Å, 3 Li at 2.05–2.10 Å
O ×1; neighbours 1 Mn at 1.88 Å, 1 Co at 1.92 Å, 4 Li at 1.99–2.07 Å
O ×1; neighbours 2 Co at 1.80–1.86 Å, 4 Li at 2.01–2.21 Å
O ×1; neighbours 1 Mn at 1.90 Å, 1 Co at 1.90 Å, 4 Li at 2.00–2.14 Å
O ×1; neighbours 2 Co at 1.87 Å, 4 Li at 1.97–2.08 Å
O ×1; neighbours 1 Co at 1.87 Å, 1 Mn at 1.91 Å, 4 Li at 2.02–2.14 Å
O ×1; neighbours 1 Mn at 1.91 Å, 2 Co at 1.95 Å, 3 Li at 2.07–2.09 Å
O ×1; neighbours 1 Mn at 1.88 Å, 1 Co at 1.92 Å, 4 Li at 2.00–2.07 Å
Volume 127.2 Å³ per formula unit, formation energy -1.892 eV/atom

### Li4V3P8O29
Space group P1 (No. 1), 88 atoms in the conventional cell
Cell: a = 9.506 Å, b = 9.558 Å, c = 14.267 Å, α = 86.38 °, β = 88.84 °, γ = 60.37 °
Li: neighbours 3 to 4 O at 1.80–2.25 Å
V: neighbours 6 O at 1.72–2.05 Å
P: neighbours 4 O at 1.45–1.63 Å
O: neighbours 1 to 2 P at 1.45–1.63 Å, 0 to 2 Li at 1.80–2.25 Å, 0 to 1 V at 1.72–2.05 Å
Volume 562.2 Å³ per formula unit, formation energy -2.420 eV/atom

### GdYO2
Space group P6_3/mmc (No. 194), 8 atoms in the conventional cell
Cell: a = 3.568 Å, c = 13.098 Å
Gd ×2; neighbours 2 O at 2.23 Å
Y ×2; neighbours 6 O at 2.31 Å
O ×4; neighbours 1 Gd at 2.23 Å, 3 Y at 2.31 Å
Volume 72.2 Å³ per formula unit, formation energy -3.171 eV/atom

---

Crystal structures of Mg14CuSb (±2 kcal/mol)

1) P-6m2, 346.2 Å³ per formula unit, relative energy 0.0 kcal/mol
   Mg: 10 to 12 Mg at 3.05–3.21 Å, 0 to 2 Cu at 3.02–3.14 Å, 0 to 2 Sb at 3.14–3.19 Å
   Cu: 12 Mg at 3.02–3.14 Å
   Sb: 12 Mg at 3.14–3.19 Å

2) Amm2, 349.3 Å³ per formula unit, relative energy 2.1 kcal/mol
   Mg: 8 to 12 Mg at 3.04–3.32 Å, 0 to 1 Cu at 2.88–3.03 Å, 0 to 2 Sb at 3.02–3.21 Å
   Cu: 8 Mg at 2.88–3.03 Å, 2 Sb at 3.21 Å
   Sb: 10 Mg at 3.02–3.21 Å, 2 Cu at 3.21 Å

---

Crystal structures of Mg6CuSb (±1.2 kcal/mol)

a) Amm2, 169.2 Å³ per formula unit, energy above the lowest 0.0 kcal/mol
   Mg: 1 Cu at 2.65 Å, 8 Mg at 3.04–3.18 Å, 2 Sb at 3.05 Å
   Mg: 10 Mg at 3.06–3.18 Å, 2 Cu at 3.13 Å
   Mg: 2 Cu at 2.88 Å, 8 Mg at 2.92–3.24 Å, 2 Sb at 3.09–3.26 Å
   Mg: 10 Mg at 3.05–3.24 Å, 2 Sb at 3.07 Å
   Cu: 8 Mg at 2.65–3.13 Å
   Sb: 10 Mg at 3.05–3.26 Å
b) Amm2, 166.8 Å³ per formula unit, energy above the lowest 3.7 kcal/mol
   Mg: 2 Cu at 2.95–3.23 Å, 8 Mg at 3.03–3.30 Å, 2 Sb at 3.09 Å
   Mg: 7 Mg at 2.96–3.22 Å, 2 Cu at 2.99 Å, 2 Sb at 3.11 Å
   Mg: 2 Cu at 2.95 Å, 10 Mg at 2.96–3.27 Å
   Mg: 10 Mg at 3.03–3.27 Å, 2 Sb at 3.06 Å
   Cu: 10 Mg at 2.95–3.23 Å, 2 Sb at 3.27 Å
   Sb: 10 Mg at 3.06–3.11 Å, 2 Cu at 3.27 Å

---

Z3Cu3Sb4 in I-43d (No. 220): Z = Sm, Tb, Dy and Ho (±5 kJ/mol per atom)

{"compound": "Sm3Cu3Sb4", "a (Å)": "9.576", "formation energy (kJ/mol)": "-896"}
{"compound": "Tb3Cu3Sb4", "a (Å)": "9.495", "formation energy (kJ/mol)": "-857"}
{"compound": "Dy3Cu3Sb4", "a (Å)": "9.478", "formation energy (kJ/mol)": "-853"}
{"compound": "Ho3Cu3Sb4", "a (Å)": "9.455", "formation energy (kJ/mol)": "-847"}

---

Relaxed crystal structure (±3 kJ/mol per atom)

### CuSb6S2O16
Space group P-1 (No. 2), 25 atoms in the conventional cell
Cell: a = 5.503 Å, b = 7.652 Å, c = 9.211 Å, α = 96.53 °, β = 94.08 °, γ = 109.92 °
Cu ×1 at 0.0000 0.5000 0.5000
Sb ×2 at 0.7030 0.5188 0.7801
Sb ×2 at 0.6571 0.8372 0.5192
Sb ×2 at 0.3427 0.8580 0.8035
S ×2 at 0.1353 0.2160 0.8547
O ×2 at 0.0353 0.6616 0.6849
O ×2 at 0.5588 0.7032 0.7054
O ×2 at 0.0598 0.0222 0.7706
O ×2 at 0.6670 0.3713 0.5773
O ×2 at 0.3391 0.2401 0.9742
O ×2 at 0.4626 0.9788 0.6277
O ×2 at 0.2472 0.3511 0.7496
O ×2 at 0.9069 0.2452 0.9063
Volume 359.8 Å³ per formula unit, formation energy -3578 kJ/mol

---

Crystal structures of LiCuSbO4 (±7 meV/atom)

a) Cmc2_1, 75.2 Å³ per formula unit, relative energy 0 meV/atom
   Li: 4 O at 1.84–2.07 Å
   Cu: 6 O at 1.93–2.46 Å
   Sb: 6 O at 1.95–2.03 Å
   O: 1 to 2 Sb at 1.95–2.03 Å, 1 Li at 1.84–2.07 Å, 1 to 2 Cu at 1.93–2.46 Å
b) P4_322, 74.6 Å³ per formula unit, relative energy 80 meV/atom
   Li: 6 O at 1.95–2.33 Å
   Cu: 4 O at 1.92–2.01 Å
   Sb: 6 O at 1.91–2.06 Å
   O: 1 to 2 Sb at 1.91–2.06 Å, 1 Cu at 1.92–2.01 Å, 1 to 2 Li at 1.95–2.33 Å
c) Imma, 78.3 Å³ per formula unit, relative energy 19 meV/atom
   Li: 4 O at 2.02–2.04 Å
   Cu: 6 O at 1.98–2.39 Å
   Sb: 6 O at 1.97–2.00 Å
   O: 1 to 2 Sb at 1.97–2.00 Å, 1 to 2 Cu at 1.98–2.39 Å, 1 Li at 2.02–2.04 Å